## Crystal structures (calculated, ±5 kJ/mol per atom)

K8NbSnAs5
Space group C2/c (No. 15), 120 atoms in the conventional cell
Cell: a = 31.168 Å, b = 9.318 Å, c = 13.321 Å, β = 95.44 °
K ×8 at 0.8522 0.3326 0.5432; neighbours 4 As at 3.26–3.64 Å, 1 Sn at 3.46 Å, 7 K at 3.67–4.43 Å, 1 Nb at 4.05 Å
K ×8 at 0.7649 0.0423 0.4458; neighbours 5 As at 3.33–3.83 Å, 10 K at 3.48–4.88 Å, 1 Nb at 3.62 Å
K ×8 at 0.9363 0.3332 0.2935; neighbours 4 As at 3.26–3.59 Å, 8 K at 3.58–4.43 Å, 1 Sn at 3.67 Å
K ×8 at 0.8241 0.4588 0.2841; neighbours 5 As at 3.40–3.75 Å, 9 K at 3.48–5.06 Å, 1 Nb at 3.64 Å, 1 Sn at 3.72 Å
K ×8 at 0.9610 0.9761 0.3805; neighbours 4 As at 3.31–3.37 Å, 9 K at 3.58–5.05 Å, 1 Sn at 3.87 Å, 1 Nb at 3.89 Å
K ×8 at 0.8848 0.9617 0.6030; neighbours 6 As at 3.30–3.99 Å, 9 K at 3.67–5.06 Å, 2 Nb at 3.75–4.04 Å, 1 Sn at 3.78 Å
K ×8 at 0.5201 0.1147 0.3947; neighbours 4 As at 3.30–3.83 Å, 2 Sn at 3.54–3.66 Å, 10 K at 3.83–5.05 Å
K ×8 at 0.7240 0.6575 0.3324; neighbours 5 As at 3.20–3.54 Å, 7 K at 3.48–4.92 Å, 2 Nb at 4.04–4.11 Å
Nb ×8 at 0.8433 0.8411 0.3191; neighbours 4 As at 2.46–2.56 Å, 1 Sn at 3.36 Å, 8 K at 3.62–4.11 Å
Sn ×8 at 0.9092 0.6224 0.4632; neighbours 3 As at 2.63–2.75 Å, 1 Nb at 3.36 Å, 7 K at 3.46–3.87 Å
As ×8 at 0.9696 0.7572 0.5779; neighbours 1 Sn at 2.63 Å, 7 K at 3.26–3.50 Å
As ×8 at 0.8247 0.7015 0.4750; neighbours 1 Nb at 2.56 Å, 1 Sn at 2.75 Å, 7 K at 3.37–3.83 Å
As ×8 at 0.7842 0.8154 0.1839; neighbours 1 Nb at 2.46 Å, 8 K at 3.20–3.99 Å
As ×8 at 0.8588 0.0982 0.3524; neighbours 1 Nb at 2.48 Å, 8 K at 3.33–3.62 Å
As ×8 at 0.9080 0.7052 0.2660; neighbours 1 Nb at 2.54 Å, 1 Sn at 2.73 Å, 7 K at 3.31–3.83 Å
Volume 481.4 Å³ per formula unit, formation energy -812 kJ/mol

MgBi2ZrO6
Space group C2 (No. 5), 20 atoms in the conventional cell
Cell: a = 9.851 Å, b = 5.882 Å, c = 5.854 Å, β = 126.13 °
Mg ×2 at 0.0000 0.9874 0.5000; neighbours 6 O at 2.04–2.22 Å
Zr ×2 at 0.5000 0.9885 0.0000; neighbours 6 O at 2.03–2.20 Å
Bi ×4 at 0.7486 0.4091 0.2750; neighbours 4 O at 2.14–2.77 Å
O ×4 at 0.0512 0.7729 0.2853; neighbours 1 Mg at 2.04 Å, 1 Bi at 2.14 Å, 1 Zr at 2.20 Å
O ×4 at 0.4485 0.7732 0.6865; neighbours 1 Zr at 2.03 Å, 1 Bi at 2.17 Å, 1 Mg at 2.22 Å
O ×4 at 0.7501 0.0568 0.1724; neighbours 1 Zr at 2.08 Å, 1 Mg at 2.08 Å, 2 Bi at 2.16–2.77 Å
Volume 137.0 Å³ per formula unit, formation energy -2221 kJ/mol

Ho3MoB7
Space group Cmcm (No. 63), 44 atoms in the conventional cell
Cell: a = 3.431 Å, b = 15.844 Å, c = 9.391 Å
Ho ×4 at 0.5000 0.2442 0.7500; neighbours 11 B at 2.62–3.33 Å, 1 Mo at 3.03 Å, 8 Ho at 3.42–3.64 Å
Ho ×8 at 0.0000 0.3932 0.5604; neighbours 11 B at 2.63–2.71 Å, 2 Mo at 3.04–3.10 Å, 7 Ho at 3.42–3.64 Å
B ×8 at 0.0000 0.0193 0.5915; neighbours 3 B at 1.81–1.90 Å, 2 Mo at 2.33 Å, 4 Ho at 2.63–2.65 Å
B ×8 at 0.0000 0.2275 0.5324; neighbours 3 B at 1.82–1.96 Å, 6 Ho at 2.64–2.71 Å
B ×8 at 0.0000 0.1347 0.6474; neighbours 3 B at 1.82–1.93 Å, 2 Mo at 2.35 Å, 4 Ho at 2.62 Å
B ×4 at 0.5000 0.4541 0.7500; neighbours 2 B at 1.81 Å, 2 Mo at 2.33 Å, 5 Ho at 2.65–3.33 Å
Mo ×4 at 0.5000 0.0532 0.7500; neighbours 10 B at 2.33–2.35 Å, 5 Ho at 3.03–3.10 Å, 2 Mo at 3.43 Å
Volume 127.6 Å³ per formula unit, formation energy -721 kJ/mol

CsCu3TiSe4
Space group P-43m (No. 215), 9 atoms in the conventional cell
Cell: a = 6.263 Å
Cs ×1 at 0.0000 0.0000 0.0000; neighbours 4 Se at 3.09 Å
Ti ×1 at 0.5000 0.5000 0.5000; neighbours 4 Se at 2.34 Å
Cu ×3 at 0.5000 0.0000 0.5000; neighbours 4 Se at 2.61 Å
Se ×4 at 0.7154 0.7154 0.7154; neighbours 1 Ti at 2.34 Å, 3 Cu at 2.61 Å, 1 Cs at 3.09 Å
Volume 245.6 Å³ per formula unit, formation energy -601 kJ/mol

Cs3AsO4
Space group Pnma (No. 62), 32 atoms in the conventional cell
Cell: a = 12.392 Å, b = 8.956 Å, c = 6.562 Å
Cs ×8 at 0.1453 0.4936 0.6897; neighbours 8 O at 3.01–3.83 Å
Cs ×4 at 0.5760 0.2500 0.3555; neighbours 7 O at 2.86–3.97 Å
As ×4 at 0.3872 0.2500 0.7732; neighbours 4 O at 1.69 Å
O ×8 at 0.1073 0.9058 0.1276; neighbours 1 As at 1.69 Å, 6 Cs at 3.05–3.83 Å
O ×4 at 0.9922 0.2500 0.5604; neighbours 1 As at 1.70 Å, 6 Cs at 2.92–3.97 Å
O ×4 at 0.2710 0.2500 0.9103; neighbours 1 As at 1.70 Å, 5 Cs at 2.86–3.12 Å
Volume 182.1 Å³ per formula unit, formation energy -1529 kJ/mol

SmPd2Cd
Space group Fm-3m (No. 225), 16 atoms in the conventional cell
Cell: a = 6.750 Å
Sm ×4 at 0.5000 0.5000 0.0000; neighbours 8 Pd at 2.92 Å, 6 Cd at 3.37 Å, 12 Sm at 4.77 Å
Cd ×4 at 0.5000 0.5000 0.5000; neighbours 8 Pd at 2.92 Å, 6 Sm at 3.37 Å
Pd ×8 at 0.2500 0.2500 0.7500; neighbours 4 Sm at 2.92 Å, 4 Cd at 2.92 Å, 6 Pd at 3.37 Å
Volume 76.9 Å³ per formula unit, formation energy -282 kJ/mol